# Relaxed crystal structures (calculated, from a machine-learned potential, ±1.5 kcal/mol per atom)

### ThAu2Sn
Space group Fm-3m (No. 225), 16 atoms in the conventional cell
Cell: a = 7.088 Å
Th ×4; neighbours 8 Au at 3.07 Å, 6 Sn at 3.54 Å, 12 Th at 5.01 Å
Sn ×4; neighbours 8 Au at 3.07 Å, 6 Th at 3.54 Å
Au ×8; neighbours 4 Th at 3.07 Å, 4 Sn at 3.07 Å
Volume 89.0 Å³ per formula unit, formation energy −56 kcal/mol
Same arrangement of atoms: PmAu2Al

---

### UAu2Sn
Space group Fm-3m (No. 225), 16 atoms in the conventional cell
Cell: a = 6.986 Å
U ×4; neighbours 8 Au at 3.03 Å, 6 Sn at 3.49 Å
Sn ×4; neighbours 8 Au at 3.03 Å, 6 U at 3.49 Å
Au ×8; neighbours 4 U at 3.03 Å, 4 Sn at 3.03 Å
Volume 85.2 Å³ per formula unit, formation energy −33 kcal/mol
Same arrangement of atoms: LaYbCd2, CaLaAu2, PrHoIn2, PmSmIn2